## Crystal structures (computed, from a machine-learned potential, ±3 kJ/mol per atom)

La3TbP4O16
Space group P1 (No. 1), 24 atoms in the conventional cell
Cell: a = 6.443 Å, b = 6.749 Å, c = 6.995 Å, α = 89.89 °, β = 89.36 °, γ = 76.53 °
La ×1 at 0.8959 0.2767 0.1582
La ×1 at 0.6029 0.2238 0.6607
La ×1 at 0.1027 0.7177 0.8388
Tb ×1 at 0.4118 0.7881 0.3476
P ×1 at 0.8908 0.8035 0.3337
P ×1 at 0.3818 0.3035 0.1667
P ×1 at 0.1164 0.1937 0.6591
P ×1 at 0.6102 0.6981 0.8413
O ×1 at 0.7828 0.6290 0.2924
O ×1 at 0.2947 0.1192 0.2239
O ×1 at 0.2142 0.3711 0.7105
O ×1 at 0.7099 0.8755 0.7914
O ×1 at 0.6989 0.9760 0.3946
O ×1 at 0.1848 0.4634 0.1026
O ×1 at 0.3082 0.0220 0.6014
O ×1 at 0.8009 0.5216 0.8874
O ×1 at 0.9968 0.8798 0.1586
O ×1 at 0.4897 0.3948 0.3312
O ×1 at 0.0009 0.1165 0.8287
O ×1 at 0.4917 0.6296 0.6701
O ×1 at 0.0686 0.7499 0.4820
O ×1 at 0.5527 0.2480 0.0092
O ×1 at 0.9471 0.2519 0.5045
O ×1 at 0.4457 0.7467 0.0054
Volume 295.8 Å³ per formula unit, formation energy -7870 kJ/mol

LaTi6P9O36
Space group P-1 (No. 2), 104 atoms in the conventional cell
Cell: a = 8.855 Å, b = 12.084 Å, c = 14.276 Å, α = 113.10 °, β = 105.62 °, γ = 95.50 °
La ×2 at 0.6679 0.6661 0.8095
Ti ×2 at 0.7053 0.6435 0.4970
Ti ×2 at 0.3801 0.3091 0.8333
Ti ×2 at 0.0467 0.9805 0.1696
Ti ×2 at 0.0299 0.4861 0.1635
Ti ×2 at 0.7198 0.1385 0.5038
Ti ×2 at 0.3622 0.8172 0.8329
P ×2 at 0.0676 0.8241 0.6423
P ×2 at 0.7312 0.4922 0.9720
P ×2 at 0.4092 0.1583 0.3149
P ×2 at 0.7238 0.4901 0.2562
P ×2 at 0.4129 0.1549 0.5938
P ×2 at 0.0632 0.8210 0.9293
P ×2 at 0.6947 0.4413 0.5955
P ×2 at 0.3466 0.1096 0.9342
P ×2 at 0.0150 0.7737 0.2610
O ×2 at 0.1577 0.2600 0.7447
O ×2 at 0.8236 0.9124 0.0624
O ×2 at 0.4725 0.5571 0.3913
O ×2 at 0.3059 0.3889 0.9597
O ×2 at 0.9539 0.0551 0.2787
O ×2 at 0.6243 0.7131 0.6270
O ×2 at 0.3892 0.4668 0.8163
O ×2 at 0.0519 0.1368 0.1442
O ×2 at 0.6704 0.7869 0.4780
O ×2 at 0.2065 0.7852 0.7059
O ×2 at 0.8814 0.4649 0.0358
O ×2 at 0.5456 0.1267 0.3803
O ×2 at 0.8760 0.4703 0.2269
O ×2 at 0.5715 0.1324 0.5777
O ×2 at 0.2156 0.7989 0.9001
O ×2 at 0.7374 0.3179 0.5606
O ×2 at 0.4016 0.9873 0.8961
O ×2 at 0.0781 0.6543 0.2216
O ×2 at 0.7730 0.5794 0.3755
O ×2 at 0.4451 0.2409 0.7128
O ×2 at 0.1174 0.9112 0.0479
O ×2 at 0.7101 0.4991 0.5195
O ×2 at 0.3637 0.1665 0.8587
O ×2 at 0.0305 0.8347 0.1875
O ×2 at 0.9160 0.7217 0.5956
O ×2 at 0.5954 0.3798 0.9292
O ×2 at 0.2562 0.0568 0.2687
O ×2 at 0.8866 0.1599 0.4462
O ×2 at 0.5521 0.8320 0.7817
O ×2 at 0.2326 0.4901 0.1217
O ×2 at 0.3712 0.6349 0.7627
O ×2 at 0.0351 0.3038 0.0917
O ×2 at 0.6966 0.9666 0.4348
O ×2 at 0.1879 0.4699 0.2890
O ×2 at 0.8819 0.1439 0.6238
O ×2 at 0.5448 0.8043 0.9492
Volume 658.9 Å³ per formula unit, formation energy -14506 kJ/mol

ZnLa2P2O
Space group Imm2 (No. 44), 12 atoms in the conventional cell
Cell: a = 4.150 Å, b = 4.152 Å, c = 15.248 Å
La ×2 at 0.5000 0.5000 0.9764
La ×2 at 0.5000 0.0000 0.1829
Zn ×2 at 0.5000 0.0000 0.7928
P ×2 at 0.0000 0.5000 0.1407
P ×2 at 0.0000 0.0000 0.8687
O ×2 at 0.5000 0.0000 0.0382
Volume 131.4 Å³ per formula unit, formation energy -999 kJ/mol

ZnLaPO
Space group P4/nmm (No. 129), 8 atoms in the conventional cell, origin choice 2
Cell: a = 4.024 Å, c = 8.855 Å
La ×2 at 0.7500 0.7500 0.8606
Zn ×2 at 0.7500 0.2500 0.5000
P ×2 at 0.2500 0.2500 0.6652
O ×2 at 0.2500 0.7500 0.0000
Volume 71.7 Å³ per formula unit, formation energy -804 kJ/mol

* * *

## Crystal structures (±0.04 eV/atom)

LaPaO4
Space group P4/mmm (No. 123), 6 atoms in the conventional cell
Cell: a = 3.842 Å, c = 5.611 Å
La ×1 at 0.5000 0.5000 0.0000; neighbours 8 O at 2.46 Å
Pa ×1 at 0.0000 0.0000 0.5000; neighbours 8 O at 2.30 Å
O ×4 at 0.0000 0.5000 0.7267; neighbours 2 Pa at 2.30 Å, 2 La at 2.46 Å
Volume 82.8 Å³ per formula unit, formation energy -4.007 eV/atom

---

PdLaO3
Space group Pnma (No. 62), 20 atoms in the conventional cell
Cell: a = 5.889 Å, b = 7.788 Å, c = 5.592 Å
La ×4 at 0.4356 0.2500 0.0164; neighbours 9 O at 2.40–3.31 Å
Pd ×4 at 0.5000 0.0000 0.5000; neighbours 6 O at 2.03–2.11 Å
O ×8 at 0.7971 0.9524 0.6989; neighbours 2 Pd at 2.10 Å, 3 La at 2.45–2.74 Å
O ×4 at 0.9679 0.7500 0.0993; neighbours 2 Pd at 2.03 Å, 3 La at 2.40–3.31 Å
Volume 64.1 Å³ per formula unit, formation energy -2.135 eV/atom